# Relaxed crystal structure (computed, ±0.7 kcal/mol per atom)

### Li4V3P8O29
Space group P1 (No. 1), 88 atoms in the conventional cell
Cell: a = 9.488 Å, b = 9.513 Å, c = 14.214 Å, α = 87.16 °, β = 87.65 °, γ = 60.81 °
Li: neighbours 4 O at 1.85–2.41 Å
V: neighbours 6 O at 1.73–2.06 Å
P: neighbours 4 O at 1.46–1.62 Å
O: neighbours 1 to 2 P at 1.46–1.62 Å, 0 to 2 Li at 1.85–2.41 Å, 0 to 1 V at 1.73–2.06 Å
Volume 559.3 Å³ per formula unit, formation energy -2454 kcal/mol